Relaxed crystal structure (computed, ±0.05 eV/atom)

YbIn3
Space group Pm-3m (No. 221), 4 atoms in the conventional cell
Cell: a = 4.578 Å
Yb ×1 at 0.0000 0.0000 0.0000; neighbours 12 In at 3.24 Å, 6 Yb at 4.58 Å
In ×3 at 0.5000 0.0000 0.5000; neighbours 8 In at 3.24 Å, 4 Yb at 3.24 Å
Volume 95.9 Å³ per formula unit, formation energy -0.449 eV/atom

* * *

Relaxed crystal structures (±0.07 eV per atom)

### Na3YSnSiP2O12
Space group Cc (No. 9), 240 atoms in the conventional cell
Cell: a = 15.683 Å, b = 8.965 Å, c = 22.066 Å, β = 90.46 °
Na ×4 at 0.0005 0.0173 0.4958; neighbours 6 O at 2.33–2.61 Å
Na ×4 at 0.3184 0.9788 0.8345; neighbours 5 O at 2.38–2.50 Å
Na ×4 at 0.1625 0.4633 0.1715; neighbours 6 O at 2.43–2.60 Å
Na ×4 at 0.4973 0.1782 0.2545; neighbours 9 O at 2.25–3.04 Å
Na ×4 at 0.3198 0.6792 0.2517; neighbours 7 O at 2.31–2.83 Å
Na ×4 at 0.3343 0.6424 0.5762; neighbours 8 O at 2.34–3.02 Å
Na ×4 at 0.1549 0.1990 0.5942; neighbours 7 O at 2.38–2.64 Å
Na ×4 at 0.3501 0.6581 0.9187; neighbours 8 O at 2.35–3.01 Å
Na ×4 at 0.1649 0.1319 0.9060; neighbours 7 O at 2.40–2.79 Å
Y ×4 at 0.4989 0.5288 0.3492; neighbours 6 O at 2.14–2.35 Å
Y ×4 at 0.3343 0.0072 0.6854; neighbours 6 O at 2.12–2.27 Å
Y ×4 at 0.1621 0.4871 0.0257; neighbours 6 O at 2.13–2.31 Å
Si ×4 at 0.1479 0.8440 0.2493; neighbours 4 O at 1.59–1.67 Å
Si ×4 at 0.3393 0.3069 0.5908; neighbours 4 O at 1.59–1.65 Å
Si ×4 at 0.3116 0.3309 0.9186; neighbours 4 O at 1.60–1.67 Å
Sn ×4 at 0.0044 0.9938 0.6443; neighbours 6 O at 1.99–2.18 Å
Sn ×4 at 0.3364 0.9913 0.9813; neighbours 6 O at 1.99–2.12 Å
Sn ×4 at 0.1641 0.5088 0.3172; neighbours 6 O at 1.99–2.16 Å
P ×4 at 0.3497 0.3598 0.2540; neighbours 4 O at 1.52–1.56 Å
P ×4 at 0.0132 0.3015 0.2423; neighbours 4 O at 1.52–1.55 Å
P ×4 at 0.1829 0.8794 0.5768; neighbours 4 O at 1.51–1.55 Å
P ×4 at 0.4759 0.8442 0.5811; neighbours 4 O at 1.51–1.56 Å
P ×4 at 0.0131 0.3481 0.9128; neighbours 4 O at 1.50–1.56 Å
P ×4 at 0.1713 0.7790 0.9269; neighbours 4 O at 1.51–1.55 Å
O ×4 at 0.3961 0.3834 0.3140; neighbours 1 P at 1.52 Å, 1 Y at 2.21 Å, 2 Na at 2.45–2.77 Å
O ×4 at 0.4623 0.7099 0.2876; neighbours 1 P at 1.52 Å, 1 Y at 2.19 Å, 1 Na at 2.38 Å
O ×4 at 0.0972 0.9020 0.3068; neighbours 1 Si at 1.59 Å, 1 Y at 2.14 Å, 2 Na at 2.44–2.79 Å
O ×4 at 0.0904 0.1195 0.6874; neighbours 1 Si at 1.66 Å, 1 Sn at 1.99 Å, 2 Na at 2.41–2.77 Å
O ×4 at 0.0320 0.7970 0.6864; neighbours 1 P at 1.55 Å, 1 Sn at 2.04 Å
O ×4 at 0.4026 0.5717 0.7014; neighbours 1 P at 1.56 Å, 1 Sn at 2.16 Å, 3 Na at 2.83–3.02 Å
O ×4 at 0.2290 0.9701 0.6243; neighbours 1 P at 1.51 Å, 1 Y at 2.15 Å, 1 Na at 2.45 Å
O ×4 at 0.3479 0.2303 0.6556; neighbours 1 Si at 1.59 Å, 1 Y at 2.12 Å, 1 Na at 2.32 Å
O ×4 at 0.4114 0.8568 0.6312; neighbours 1 P at 1.51 Å, 1 Y at 2.17 Å, 2 Na at 2.57–3.04 Å
O ×4 at 0.4283 0.1210 0.0206; neighbours 1 P at 1.56 Å, 1 Sn at 2.04 Å, 1 Na at 2.87 Å
O ×4 at 0.3444 0.8116 0.0337; neighbours 1 Si at 1.65 Å, 1 Sn at 1.99 Å, 1 Na at 2.89 Å
O ×4 at 0.2220 0.0798 0.0146; neighbours 1 P at 1.55 Å, 1 Sn at 2.10 Å, 1 Na at 2.59 Å
O ×4 at 0.0667 0.4032 0.9648; neighbours 1 P at 1.50 Å, 1 Y at 2.14 Å
O ×4 at 0.1586 0.7198 0.9902; neighbours 1 P at 1.51 Å, 1 Y at 2.23 Å, 1 Na at 2.41 Å
O ×4 at 0.2674 0.3942 0.9785; neighbours 1 Si at 1.60 Å, 1 Y at 2.13 Å, 2 Na at 2.41–3.01 Å
O ×4 at 0.2490 0.6401 0.3584; neighbours 1 Si at 1.67 Å, 1 Sn at 1.99 Å, 2 Na at 2.64–2.65 Å
O ×4 at 0.1844 0.3516 0.3822; neighbours 1 P at 1.55 Å, 1 Sn at 2.03 Å, 1 Na at 2.72 Å
O ×4 at 0.0502 0.5917 0.3522; neighbours 1 P at 1.56 Å, 1 Sn at 2.09 Å, 1 Na at 2.43 Å
O ×4 at 0.4024 0.5876 0.4149; neighbours 1 Si at 1.60 Å, 1 Y at 2.17 Å, 2 Na at 2.35–2.43 Å
O ×4 at 0.0987 0.1170 0.4102; neighbours 1 P at 1.52 Å, 1 Y at 2.20 Å, 2 Na at 2.46–2.61 Å
O ×4 at 0.0116 0.8227 0.4142; neighbours 1 P at 1.53 Å, 1 Y at 2.35 Å, 3 Na at 2.45–2.54 Å
O ×4 at 0.0892 0.9311 0.5755; neighbours 1 P at 1.54 Å, 1 Sn at 2.10 Å, 2 Na at 2.36–2.64 Å
O ×4 at 0.4180 0.4272 0.5838; neighbours 1 Si at 1.65 Å, 1 Sn at 1.99 Å, 2 Na at 2.34–2.48 Å
O ×4 at 0.0010 0.1769 0.5791; neighbours 1 P at 1.55 Å, 1 Sn at 2.18 Å, 3 Na at 2.33–2.63 Å
O ×4 at 0.2449 0.0991 0.7518; neighbours 1 Si at 1.61 Å, 1 Y at 2.20 Å, 2 Na at 2.31–2.40 Å
O ×4 at 0.4640 0.0573 0.7276; neighbours 1 P at 1.52 Å, 1 Na at 2.25 Å, 1 Y at 2.27 Å
O ×4 at 0.3389 0.8077 0.7473; neighbours 1 P at 1.52 Å, 1 Y at 2.25 Å, 2 Na at 2.48 Å
O ×4 at 0.4198 0.9028 0.9166; neighbours 1 P at 1.55 Å, 1 Sn at 2.10 Å, 2 Na at 2.45–2.50 Å
O ×4 at 0.2560 0.8679 0.9223; neighbours 1 P at 1.55 Å, 1 Sn at 2.12 Å, 3 Na at 2.39–2.79 Å
O ×4 at 0.3169 0.1480 0.9176; neighbours 1 Si at 1.64 Å, 1 Sn at 2.01 Å, 2 Na at 2.38–2.40 Å
O ×4 at 0.0564 0.5639 0.0904; neighbours 1 P at 1.52 Å, 1 Y at 2.30 Å, 2 Na at 2.60–2.63 Å
O ×4 at 0.2514 0.5971 0.0896; neighbours 1 Si at 1.62 Å, 1 Y at 2.21 Å, 3 Na at 2.38–2.59 Å
O ×4 at 0.1895 0.2876 0.0890; neighbours 1 P at 1.52 Å, 1 Y at 2.31 Å, 2 Na at 2.37–2.45 Å
O ×4 at 0.2630 0.4406 0.2552; neighbours 1 P at 1.54 Å, 1 Sn at 2.16 Å, 2 Na at 2.32–2.43 Å
O ×4 at 0.1017 0.3483 0.2676; neighbours 1 P at 1.55 Å, 1 Sn at 2.05 Å, 1 Na at 2.55 Å
O ×4 at 0.1467 0.6574 0.2490; neighbours 1 Si at 1.67 Å, 1 Sn at 2.03 Å, 3 Na at 2.35–2.72 Å
Volume 258.5 Å³ per formula unit, formation energy −54.62 eV per formula unit

### U4Fe
Space group P1 (No. 1), 10 atoms in the conventional cell
Cell: a = 5.993 Å, b = 6.118 Å, c = 6.811 Å, α = 114.97 °, β = 115.21 °, γ = 91.18 °
U ×1 at 0.7873 0.7130 0.2888; neighbours 2 Fe at 2.49–2.97 Å, 15 U at 2.60–4.55 Å
U ×1 at 0.3270 0.8022 0.2821; neighbours 3 Fe at 2.51–4.19 Å, 19 U at 2.63–4.83 Å
U ×1 at 0.4344 0.0903 0.7426; neighbours 17 U at 2.59–4.90 Å, 3 Fe at 2.61–4.17 Å
U ×1 at 0.8743 0.1264 0.2648; neighbours 4 Fe at 2.60–4.21 Å, 16 U at 2.64–4.83 Å
U ×1 at 0.4554 0.2305 0.2811; neighbours 17 U at 2.61–4.90 Å, 3 Fe at 2.70–4.18 Å
U ×1 at 0.4093 0.5447 0.8454; neighbours 18 U at 2.59–4.83 Å, 2 Fe at 2.60–2.68 Å
U ×1 at 0.7698 0.5914 0.7199; neighbours 3 Fe at 2.36–3.67 Å, 16 U at 2.61–4.88 Å
U ×1 at 0.8986 0.2302 0.8290; neighbours 3 Fe at 2.59–4.17 Å, 16 U at 2.63–4.85 Å
Fe ×1 at 0.1246 0.8728 0.8196; neighbours 12 U at 2.36–4.21 Å, 1 Fe at 2.70 Å
Fe ×1 at 0.1693 0.5485 0.4269; neighbours 11 U at 2.49–4.18 Å, 1 Fe at 2.70 Å
Volume 99.3 Å³ per formula unit, formation energy 0.46 eV per formula unit

### CsV2P5O16
Space group Pc (No. 7), 48 atoms in the conventional cell
Cell: a = 7.517 Å, b = 9.389 Å, c = 10.220 Å, β = 112.19 °
Cs ×2 at 0.0029 0.3051 0.2482; neighbours 15 O at 3.12–3.93 Å
V ×2 at 0.9259 0.8701 0.1375; neighbours 6 O at 1.94–2.05 Å
V ×2 at 0.3769 0.6421 0.5312; neighbours 6 O at 1.92–2.06 Å
P ×2 at 0.2809 0.3716 0.6973; neighbours 4 O at 1.49–1.63 Å
P ×2 at 0.6165 0.3624 0.6287; neighbours 4 O at 1.49–1.60 Å
P ×2 at 0.5683 0.2067 0.3721; neighbours 4 O at 1.47–1.60 Å
P ×2 at 0.5136 0.9596 0.5080; neighbours 4 O at 1.49–1.61 Å
P ×2 at 0.1230 0.9170 0.4748; neighbours 4 O at 1.50–1.62 Å
O ×2 at 0.2303 0.4854 0.5847; neighbours 1 P at 1.51 Å, 1 V at 2.03 Å, 2 Cs at 3.43–3.63 Å
O ×2 at 0.1589 0.2411 0.6525; neighbours 1 P at 1.49 Å, 1 V at 1.99 Å, 1 Cs at 3.89 Å
O ×2 at 0.2972 0.4320 0.8395; neighbours 1 P at 1.52 Å, 1 V at 1.95 Å, 1 Cs at 3.21 Å
O ×2 at 0.4985 0.3213 0.7197; neighbours 2 P at 1.56–1.63 Å
O ×2 at 0.8133 0.3012 0.6938; neighbours 1 P at 1.49 Å, 1 V at 2.00 Å, 1 Cs at 3.93 Å
O ×2 at 0.6130 0.5201 0.6034; neighbours 1 P at 1.50 Å, 1 V at 2.00 Å, 1 Cs at 3.19 Å
O ×2 at 0.4962 0.2876 0.4804; neighbours 2 P at 1.60 Å, 1 Cs at 3.57 Å
O ×2 at 0.4755 0.2716 0.2314; neighbours 1 P at 1.47 Å, 1 V at 2.06 Å, 2 Cs at 3.63–3.92 Å
O ×2 at 0.7829 0.2016 0.4353; neighbours 1 P at 1.50 Å, 1 V at 2.05 Å, 1 Cs at 3.12 Å
O ×2 at 0.4797 0.0519 0.3678; neighbours 2 P at 1.59–1.61 Å
O ×2 at 0.5145 0.8057 0.4745; neighbours 1 P at 1.49 Å, 1 V at 2.05 Å, 1 Cs at 3.82 Å
O ×2 at 0.6840 0.0204 0.6231; neighbours 1 P at 1.49 Å, 1 V at 2.05 Å, 1 Cs at 3.80 Å
O ×2 at 0.3301 0.9947 0.5421; neighbours 2 P at 1.58–1.62 Å
O ×2 at 0.1531 0.7579 0.4938; neighbours 1 P at 1.51 Å, 1 V at 1.92 Å, 1 Cs at 3.26 Å
O ×2 at 0.0412 0.9613 0.3224; neighbours 1 P at 1.50 Å, 1 V at 1.95 Å, 1 Cs at 3.30 Å
O ×2 at 0.0111 0.9677 0.5596; neighbours 1 P at 1.50 Å, 1 V at 1.94 Å, 1 Cs at 3.22 Å
Volume 334.0 Å³ per formula unit, formation energy −61.68 eV per formula unit

### Li2PtF6
Space group P4_2/mnm (No. 136), 18 atoms in the conventional cell
Cell: a = 4.600 Å, c = 9.047 Å
Li ×4 at 0.0000 0.0000 0.3370; neighbours 6 F at 1.98–2.03 Å
Pt ×2 at 0.0000 0.0000 0.0000; neighbours 6 F at 1.93 Å
F ×4 at 0.2965 0.2965 0.0000; neighbours 1 Pt at 1.93 Å, 2 Li at 1.98 Å
F ×8 at 0.1943 0.8057 0.1613; neighbours 1 Pt at 1.93 Å, 2 Li at 1.99–2.03 Å
Volume 95.7 Å³ per formula unit, formation energy −20.40 eV per formula unit

### S
Space group Pm-3m (No. 221), 1 atoms in the conventional cell
Cell: a = 2.557 Å
S ×1 at 0.0000 0.0000 0.0000
Volume 16.7 Å³ per formula unit, formation energy 0.65 eV per formula unit

### Rh18Zn10B8Sn
Space group P4/mbm (No. 127), 74 atoms in the conventional cell
Cell: a = 17.739 Å, c = 2.871 Å
Zn ×4 at 0.0507 0.5507 0.0000; neighbours 4 Zn at 2.55–2.95 Å, 2 B at 2.55 Å, 8 Rh at 2.62–2.78 Å
Zn ×8 at 0.5331 0.6929 0.0000; neighbours 10 Rh at 2.71–2.95 Å, 2 Zn at 2.87 Å
Zn ×4 at 0.7104 0.2104 0.0000; neighbours 2 B at 2.56 Å, 8 Rh at 2.64–2.69 Å, 3 Zn at 2.87–3.04 Å
Zn ×4 at 0.1683 0.6683 0.0000; neighbours 8 Rh at 2.57 Å, 4 Zn at 2.87–3.04 Å
Sn ×2 at 0.5000 0.5000 0.0000; neighbours 8 Rh at 2.63 Å, 2 Sn at 2.87 Å
B ×8 at 0.8363 0.5384 0.0000; neighbours 6 Rh at 2.11–2.19 Å, 1 Zn at 2.55 Å
B ×8 at 0.6721 0.6262 0.0000; neighbours 6 Rh at 2.10–2.21 Å, 1 Zn at 2.56 Å
Rh ×8 at 0.7591 0.5892 0.5000; neighbours 4 B at 2.18–2.21 Å, 4 Zn at 2.64–2.85 Å, 6 Rh at 2.71–2.87 Å
Rh ×8 at 0.5482 0.8259 0.5000; neighbours 2 B at 2.11 Å, 6 Zn at 2.57–2.77 Å, 6 Rh at 2.71–3.16 Å
Rh ×8 at 0.6611 0.7120 0.5000; neighbours 2 B at 2.10 Å, 6 Zn at 2.57–2.71 Å, 6 Rh at 2.76–3.18 Å
Rh ×8 at 0.6048 0.5669 0.5000; neighbours 2 B at 2.14 Å, 2 Sn at 2.63 Å, 6 Rh at 2.76–3.12 Å, 4 Zn at 2.77–2.95 Å
Rh ×4 at 0.5802 0.0802 0.5000; neighbours 4 B at 2.19 Å, 4 Zn at 2.78 Å, 6 Rh at 2.82–2.87 Å
Volume 451.8 Å³ per formula unit, formation energy −16.76 eV per formula unit

### SrSmCrZrO6
Space group F-43m (No. 216), 40 atoms in the conventional cell
Cell: a = 7.923 Å
Sr ×4 at 0.0000 0.0000 0.0000; neighbours 12 O at 2.80 Å
Sm ×4 at 0.5000 0.5000 0.5000; neighbours 12 O at 2.80 Å
Zr ×4 at 0.2500 0.7500 0.7500; neighbours 6 O at 2.03 Å
Cr ×4 at 0.2500 0.2500 0.7500; neighbours 6 O at 1.93 Å
O ×24 at 0.2500 0.4934 0.7500; neighbours 1 Cr at 1.93 Å, 1 Zr at 2.03 Å, 2 Sr at 2.80 Å, 2 Sm at 2.80 Å
Volume 124.4 Å³ per formula unit, formation energy −32.52 eV per formula unit

### Ca2Mg5Si8O24
Space group P1 (No. 1), 39 atoms in the conventional cell
Cell: a = 5.492 Å, b = 10.329 Å, c = 11.286 Å, α = 115.48 °, β = 101.32 °, γ = 95.80 °
Ca ×1 at 0.3173 0.6981 0.3744; neighbours 5 O at 2.10–2.57 Å
Ca ×1 at 0.9435 0.3282 0.6257; neighbours 5 O at 2.10–2.58 Å
Mg ×1 at 0.4134 0.8696 0.7379; neighbours 5 O at 1.89–2.10 Å
Mg ×1 at 0.6748 0.1320 0.2622; neighbours 5 O at 1.89–2.09 Å
Mg ×1 at 0.8807 0.8188 0.6370; neighbours 4 O at 1.87–1.99 Å
Mg ×1 at 0.2430 0.1840 0.3629; neighbours 4 O at 1.87–1.99 Å
Mg ×1 at 0.8021 0.9979 0.0001; neighbours 4 O at 1.97–1.99 Å
Si ×1 at 0.2067 0.1696 0.8301; neighbours 4 O at 1.57–1.67 Å
Si ×1 at 0.3737 0.3372 0.1654; neighbours 4 O at 1.57–1.67 Å
Si ×1 at 0.7564 0.7849 0.1496; neighbours 4 O at 1.60–1.66 Å
Si ×1 at 0.6090 0.6370 0.8538; neighbours 4 O at 1.60–1.66 Å
Si ×1 at 0.7182 0.2106 0.8513; neighbours 4 O at 1.60–1.66 Å
Si ×1 at 0.8645 0.3577 0.1453; neighbours 4 O at 1.60–1.66 Å
Si ×1 at 0.2760 0.8327 0.1687; neighbours 4 O at 1.56–1.67 Å
Si ×1 at 0.1101 0.6662 0.8357; neighbours 4 O at 1.56–1.67 Å
O ×1 at 0.1511 0.9978 0.7506; neighbours 1 Si at 1.57 Å, 2 Mg at 1.98–2.04 Å
O ×1 at 0.3968 0.2443 0.2449; neighbours 1 Si at 1.57 Å, 2 Mg at 1.98–2.04 Å
O ×1 at 0.7777 0.9371 0.1432; neighbours 1 Si at 1.60 Å, 2 Mg at 1.99–2.09 Å
O ×1 at 0.6358 0.7947 0.8587; neighbours 1 Si at 1.60 Å, 2 Mg at 1.99–2.10 Å
O ×1 at 0.8204 0.3513 0.9980; neighbours 2 Si at 1.60 Å
O ×1 at 0.1910 0.7630 0.0021; neighbours 2 Si at 1.64 Å
O ×1 at 0.6899 0.0583 0.8574; neighbours 1 Si at 1.60 Å, 2 Mg at 1.98–2.06 Å
O ×1 at 0.8309 0.2001 0.1409; neighbours 1 Si at 1.60 Å, 2 Mg at 1.97–2.07 Å
O ×1 at 0.3523 0.0035 0.2500; neighbours 1 Si at 1.56 Å, 2 Mg at 1.99–2.05 Å
O ×1 at 0.1050 0.7563 0.7544; neighbours 1 Si at 1.56 Å, 2 Mg at 1.99–2.05 Å
O ×1 at 0.9990 0.7234 0.4722; neighbours 1 Mg at 1.97 Å, 1 Ca at 2.22 Å
O ×1 at 0.5281 0.2627 0.5279; neighbours 1 Mg at 1.97 Å, 1 Ca at 2.22 Å
O ×1 at 0.9485 0.2145 0.4210; neighbours 2 Mg at 1.87–1.89 Å, 1 Ca at 2.10 Å
O ×1 at 0.5283 0.7916 0.5790; neighbours 2 Mg at 1.87–1.89 Å, 1 Ca at 2.10 Å
O ×1 at 0.5202 0.7661 0.2168; neighbours 2 Si at 1.66 Å, 1 Ca at 2.57 Å
O ×1 at 0.3059 0.5515 0.7872; neighbours 2 Si at 1.66 Å, 1 Ca at 2.58 Å
O ×1 at 0.4424 0.2343 0.7873; neighbours 2 Si at 1.64 Å
O ×1 at 0.6516 0.4449 0.2085; neighbours 2 Si at 1.64 Å
O ×1 at 0.0427 0.7714 0.2177; neighbours 2 Si at 1.66 Å, 1 Ca at 2.51 Å
O ×1 at 0.8282 0.5559 0.7865; neighbours 2 Si at 1.66 Å, 1 Ca at 2.51 Å
O ×1 at 0.9487 0.2252 0.7791; neighbours 2 Si at 1.66 Å, 1 Ca at 2.39 Å
O ×1 at 0.1672 0.4439 0.2168; neighbours 2 Si at 1.66 Å, 1 Ca at 2.39 Å
O ×1 at 0.6725 0.6443 0.0020; neighbours 2 Si at 1.61 Å
O ×1 at 0.2764 0.2395 0.9978; neighbours 2 Si at 1.65 Å
Volume 554.2 Å³ per formula unit, formation energy −113.17 eV per formula unit